Relaxed crystal structures (computed, ±1.2 kcal/mol per atom)

Mn4P3O12
Space group Cc (No. 9), 76 atoms in the conventional cell
Cell: a = 9.403 Å, b = 9.407 Å, c = 10.561 Å, β = 114.81 °
Mn ×4 at 0.3640 0.8761 0.4615; neighbours 6 O at 2.09–2.36 Å
Mn ×4 at 0.7536 0.6278 0.2495; neighbours 6 O at 1.93–2.18 Å
Mn ×4 at 0.8932 0.8769 0.5398; neighbours 6 O at 2.10–2.23 Å
Mn ×4 at 0.7519 0.8744 0.7510; neighbours 6 O at 2.11–2.18 Å
P ×4 at 0.6294 0.3801 0.0001; neighbours 4 O at 1.52–1.56 Å
P ×4 at 0.9514 0.8232 0.2498; neighbours 4 O at 1.51–1.57 Å
P ×4 at 0.5470 0.0822 0.7499; neighbours 4 O at 1.54 Å
O ×4 at 0.4117 0.9471 0.2923; neighbours 1 P at 1.54 Å, 2 Mn at 2.12–2.18 Å
O ×4 at 0.8373 0.7217 0.1327; neighbours 1 P at 1.57 Å, 2 Mn at 1.93–2.14 Å
O ×4 at 0.7005 0.0352 0.8716; neighbours 1 P at 1.54 Å, 2 Mn at 2.10–2.16 Å
O ×4 at 0.5547 0.7620 0.2088; neighbours 1 P at 1.54 Å, 2 Mn at 2.15–2.22 Å
O ×4 at 0.4061 0.7334 0.8679; neighbours 1 P at 1.57 Å, 2 Mn at 1.95–2.14 Å
O ×4 at 0.5344 0.9866 0.6273; neighbours 1 P at 1.54 Å, 2 Mn at 2.09–2.18 Å
O ×4 at 0.2051 0.9394 0.9050; neighbours 1 P at 1.56 Å, 2 Mn at 1.98–2.20 Å
O ×4 at 0.7313 0.7433 0.5817; neighbours 1 P at 1.52 Å, 2 Mn at 2.11–2.16 Å
O ×4 at 0.9005 0.0250 0.7064; neighbours 1 P at 1.51 Å, 2 Mn at 2.18–2.22 Å
O ×4 at 0.6190 0.5109 0.0867; neighbours 1 P at 1.56 Å, 2 Mn at 1.99–2.23 Å
O ×4 at 0.4609 0.6745 0.4269; neighbours 1 P at 1.53 Å, 2 Mn at 2.11–2.20 Å
O ×4 at 0.6229 0.7059 0.7909; neighbours 1 P at 1.51 Å, 2 Mn at 2.14–2.36 Å
Volume 212.0 Å³ per formula unit, formation energy -1068 kcal/mol

---

NaVN2
Space group Cmce (No. 64), 32 atoms in the conventional cell
Cell: a = 5.808 Å, b = 11.765 Å, c = 6.772 Å
Na ×8 at 0.0000 0.6774 0.5706; neighbours 6 N at 2.38–3.11 Å
V ×8 at 0.0000 0.9290 0.6441; neighbours 4 N at 1.79–1.81 Å, 1 V at 2.57 Å
N ×8 at 0.0000 0.5819 0.8806; neighbours 2 V at 1.79–1.81 Å, 2 Na at 2.38–3.11 Å
N ×8 at 0.7500 0.8605 0.7500; neighbours 2 V at 1.81 Å, 4 Na at 2.65–2.87 Å
Volume 57.8 Å³ per formula unit, formation energy -51 kcal/mol

---

Ca2CuNb3BrO10
Space group P4/mmm (No. 123), 17 atoms in the conventional cell
Cell: a = 3.893 Å, c = 15.593 Å
Ca ×2 at 0.5000 0.5000 0.8571; neighbours 12 O at 2.47–2.96 Å
Nb ×1 at 0.0000 0.0000 0.0000; neighbours 6 O at 1.93–1.95 Å
Nb ×2 at 0.0000 0.0000 0.7317; neighbours 6 O at 1.77–2.25 Å
Cu ×1 at 0.0000 0.0000 0.5000; neighbours 2 O at 1.85 Å, 4 Br at 2.75 Å
Br ×1 at 0.5000 0.5000 0.5000; neighbours 4 Cu at 2.75 Å
O ×2 at 0.5000 0.0000 0.0000; neighbours 2 Nb at 1.95 Å, 4 Ca at 2.96 Å
O ×2 at 0.0000 0.0000 0.8762; neighbours 2 Nb at 1.93–2.25 Å, 4 Ca at 2.77 Å
O ×4 at 0.5000 0.0000 0.7595; neighbours 2 Nb at 1.99 Å, 2 Ca at 2.47 Å
O ×2 at 0.0000 0.0000 0.6185; neighbours 1 Nb at 1.77 Å, 1 Cu at 1.85 Å
Volume 236.4 Å³ per formula unit, formation energy -1055 kcal/mol
Same arrangement of atoms: Ca2CuTa3BrO10

---

Li5Fe3Sb2O10
Space group P1 (No. 1), 20 atoms in the conventional cell
Cell: a = 5.295 Å, b = 5.891 Å, c = 7.331 Å, α = 98.80 °, β = 102.33 °, γ = 106.19 °
Li ×1 at 0.3247 0.6018 0.6089; neighbours 6 O at 1.94–2.37 Å
Li ×1 at 0.0998 0.2478 0.2607; neighbours 4 O at 2.01–2.20 Å
Li ×1 at 0.5280 0.5069 0.9533; neighbours 5 O at 1.97–2.31 Å
Li ×1 at 0.9247 0.7714 0.7507; neighbours 5 O at 2.01–2.18 Å
Li ×1 at 0.6631 0.4137 0.4340; neighbours 5 O at 2.02–2.20 Å
Fe ×1 at 0.4998 0.9852 0.9721; neighbours 5 O at 1.91–2.24 Å
Fe ×1 at 0.3103 0.1082 0.6053; neighbours 6 O at 1.99–2.32 Å
Fe ×1 at 0.6818 0.8996 0.4048; neighbours 6 O at 1.89–2.26 Å
Sb ×1 at 0.9279 0.2968 0.7958; neighbours 6 O at 1.95–2.04 Å
Sb ×1 at 0.0943 0.7286 0.2152; neighbours 5 O at 2.04–2.43 Å
O ×1 at 0.2104 0.1282 0.8592; neighbours 1 Sb at 2.03 Å, 2 Fe at 2.03 Å, 2 Li at 2.13–2.28 Å
O ×1 at 0.3794 0.0709 0.3476; neighbours 2 Fe at 1.99–2.12 Å, 2 Li at 2.06–2.08 Å, 1 Sb at 2.09 Å
O ×1 at 0.6443 0.4440 0.7091; neighbours 1 Sb at 1.97 Å, 4 Li at 2.01–2.20 Å, 1 Fe at 2.15 Å
O ×1 at 0.9696 0.7393 0.4600; neighbours 2 Fe at 2.01–2.32 Å, 1 Sb at 2.04 Å, 3 Li at 2.09–2.37 Å
O ×1 at 0.8391 0.3104 0.0465; neighbours 2 Sb at 1.99–2.43 Å, 2 Li at 2.01–2.31 Å, 1 Fe at 2.13 Å
O ×1 at 0.2137 0.6069 0.8441; neighbours 3 Li at 1.94–2.08 Å, 1 Sb at 1.95 Å, 1 Fe at 2.24 Å
O ×1 at 0.9635 0.2300 0.5229; neighbours 2 Fe at 2.02–2.15 Å, 1 Sb at 2.04 Å, 3 Li at 2.20–2.36 Å
O ×1 at 0.3735 0.5881 0.3526; neighbours 3 Li at 1.94–2.11 Å, 1 Fe at 2.01 Å, 1 Sb at 2.05 Å
O ×1 at 0.6420 0.9662 0.7079; neighbours 1 Sb at 2.01 Å, 2 Li at 2.13–2.22 Å, 3 Fe at 2.19–2.26 Å
O ×1 at 0.7101 0.8560 0.1494; neighbours 2 Fe at 1.89–1.91 Å, 1 Li at 2.15 Å, 1 Sb at 2.34 Å
Volume 208.9 Å³ per formula unit, formation energy -831 kcal/mol

---

Gd2Ni2In
Space group Cmmm (No. 65), 10 atoms in the conventional cell
Cell: a = 3.951 Å, b = 14.101 Å, c = 3.688 Å
Gd ×4 at 0.5000 0.1368 0.5000; neighbours 6 Ni at 2.84–2.97 Å, 4 In at 3.32 Å, 7 Gd at 3.69–3.95 Å
In ×2 at 0.5000 0.5000 0.0000; neighbours 2 Ni at 2.79 Å, 8 Gd at 3.32 Å
Ni ×4 at 0.5000 0.3021 0.0000; neighbours 2 Ni at 2.46 Å, 1 In at 2.79 Å, 6 Gd at 2.84–2.97 Å
Volume 102.7 Å³ per formula unit, formation energy -62 kcal/mol

---

CaTiO2
Space group C2/m (No. 12), 32 atoms in the conventional cell
Cell: a = 18.440 Å, b = 3.033 Å, c = 9.700 Å, β = 119.21 °
Ca ×4 at 0.1113 0.5000 0.7175; neighbours 4 O at 2.26–2.33 Å
Ca ×4 at 0.4249 0.5000 0.6880; neighbours 4 O at 2.30–2.37 Å
Ti ×4 at 0.4244 0.0000 0.9953; neighbours 4 O at 2.02–2.12 Å, 1 Ti at 2.75 Å
Ti ×4 at 0.2562 0.5000 0.6478; neighbours 6 O at 1.95–2.15 Å
O ×4 at 0.1397 0.0000 0.1526; neighbours 3 Ti at 1.95–2.02 Å, 1 Ca at 2.37 Å
O ×4 at 0.1828 0.5000 0.4162; neighbours 3 Ti at 1.98–2.15 Å, 2 Ca at 2.30 Å
O ×4 at 0.4305 0.5000 0.1526; neighbours 2 Ti at 2.12 Å, 3 Ca at 2.33 Å
O ×4 at 0.1927 0.0000 0.6844; neighbours 2 Ti at 2.05 Å, 2 Ca at 2.26 Å
Volume 59.2 Å³ per formula unit, formation energy -250 kcal/mol


Relaxed crystal structures (±3 kJ/mol per atom)

FeCP2O8
Space group P-1 (No. 2), 48 atoms in the conventional cell
Cell: a = 9.183 Å, b = 9.237 Å, c = 9.849 Å, α = 94.76 °, β = 97.52 °, γ = 119.71 °
Fe ×2 at 0.0574 0.7788 0.4645; neighbours 6 O at 1.92–2.25 Å
Fe ×2 at 0.8885 0.7117 0.9228; neighbours 5 O at 1.88–2.24 Å
P ×2 at 0.7607 0.8545 0.3496; neighbours 3 O at 1.49–1.56 Å, 1 C at 1.84 Å
P ×2 at 0.0725 0.9616 0.1979; neighbours 3 O at 1.50–1.52 Å, 1 C at 1.85 Å
P ×2 at 0.0233 0.4779 0.2917; neighbours 3 O at 1.50–1.52 Å, 1 C at 1.86 Å
P ×2 at 0.3964 0.6705 0.2122; neighbours 3 O at 1.45–1.61 Å, 1 C at 1.85 Å
C ×2 at 0.8387 0.8412 0.1893; neighbours 1 O at 1.22 Å, 2 P at 1.84 Å
C ×2 at 0.7493 0.3482 0.6678; neighbours 1 O at 1.22 Å, 2 P at 1.85 Å
O ×2 at 0.0604 0.4171 0.6927; neighbours 1 P at 1.52 Å, 1 Fe at 2.00 Å
O ×2 at 0.1508 0.9370 0.3306; neighbours 1 P at 1.50 Å, 1 Fe at 2.00 Å
O ×2 at 0.3937 0.8033 0.7706; neighbours 1 O at 1.21 Å
O ×2 at 0.0795 0.8732 0.0640; neighbours 1 P at 1.52 Å, 1 Fe at 1.91 Å
O ×2 at 0.1270 0.1456 0.1965; neighbours 1 P at 1.52 Å, 1 Fe at 1.88 Å
O ×2 at 0.7487 0.7418 0.0822; neighbours 1 C at 1.22 Å, 1 Fe at 2.24 Å
O ×2 at 0.2866 0.7634 0.4290; neighbours 1 C at 1.22 Å, 1 Fe at 2.25 Å
O ×2 at 0.9870 0.3854 0.1453; neighbours 1 P at 1.52 Å, 1 Fe at 1.92 Å
O ×2 at 0.9955 0.6317 0.5994; neighbours 1 P at 1.50 Å, 1 Fe at 1.92 Å
O ×2 at 0.5676 0.7139 0.3184; neighbours 2 P at 1.56–1.61 Å
O ×2 at 0.6731 0.5101 0.8570; neighbours 1 P at 1.52 Å, 1 Fe at 1.90 Å
O ×2 at 0.8542 0.8013 0.4509; neighbours 1 P at 1.50 Å, 1 Fe at 1.97 Å
O ×2 at 0.7898 0.0280 0.3836; neighbours 1 P at 1.49 Å, 1 Fe at 1.98 Å
O ×2 at 0.5806 0.1971 0.8681; neighbours 1 P at 1.45 Å
O ×2 at 0.4890 0.2112 0.1770; neighbours 1 O at 1.21 Å
O ×2 at 0.4732 0.5387 0.5316; neighbours 1 O at 1.22 Å
Volume 177.2 Å³ per formula unit, formation energy -1755 kJ/mol

---

O2
Space group P1 (No. 1), 12 atoms in the conventional cell
Cell: a = 4.071 Å, b = 4.968 Å, c = 9.380 Å, α = 91.12 °, β = 90.17 °, γ = 90.19 °
O ×1 at 0.6637 0.6106 0.5110; neighbours 1 O at 1.26 Å
O ×1 at 0.3352 0.3816 0.0127; neighbours 1 O at 1.26 Å
O ×1 at 0.0796 0.7286 0.2515; neighbours 1 O at 1.27 Å
O ×1 at 0.9199 0.2799 0.7488; neighbours 1 O at 1.27 Å
O ×1 at 0.5789 0.7664 0.9982; neighbours 1 O at 1.27 Å
O ×1 at 0.4189 0.2248 0.4999; neighbours 1 O at 1.27 Å
O ×1 at 0.1661 0.8959 0.7393; neighbours 1 O at 1.26 Å
O ×1 at 0.8374 0.1130 0.2368; neighbours 1 O at 1.26 Å
O ×1 at 0.8998 0.0259 0.7343; neighbours 2 O at 1.26 Å
O ×1 at 0.1020 0.9802 0.2328; neighbours 2 O at 1.26 Å
O ×1 at 0.3985 0.4780 0.5173; neighbours 2 O at 1.26 Å
O ×1 at 0.6002 0.5151 0.0175; neighbours 2 O at 1.26 Å
Volume 31.6 Å³ per formula unit, formation energy 84 kJ/mol

---

Zr3V3O
Space group Fd-3m (No. 227), 112 atoms in the conventional cell, origin choice 2
Cell: a = 12.086 Å
Zr ×48 at 0.1250 0.1250 0.3140; neighbours 2 O at 2.27 Å, 6 V at 2.93–3.11 Å
V ×16 at 0.7500 0.0000 0.2500; neighbours 6 V at 2.59 Å, 6 Zr at 3.10 Å
V ×32 at 0.9543 0.2957 0.9543; neighbours 6 V at 2.59–2.71 Å, 6 Zr at 2.93–3.11 Å
O ×16 at 0.7500 0.5000 0.2500; neighbours 6 Zr at 2.27 Å
Volume 110.3 Å³ per formula unit, formation energy -606 kJ/mol
Same arrangement of atoms: Mn3Ti3O, Fe3Nb3N, Cr3Nb3N, Fe3Ti3O

---

BaSi6N8O
Space group Imm2 (No. 44), 32 atoms in the conventional cell
Cell: a = 8.086 Å, b = 9.694 Å, c = 4.820 Å
Ba ×2 at 0.0000 0.0000 0.0045; neighbours 14 N at 2.81–3.51 Å
Si ×8 at 0.3033 0.1588 0.4790; neighbours 4 N at 1.67–1.77 Å
Si ×4 at 0.0000 0.6603 0.4749; neighbours 1 O at 1.61 Å, 3 N at 1.71 Å
N ×4 at 0.2251 0.0000 0.4479; neighbours 2 Si at 1.67 Å, 2 Ba at 2.81–3.24 Å
N ×8 at 0.1755 0.7214 0.3183; neighbours 3 Si at 1.71–1.75 Å, 2 Ba at 3.41–3.51 Å
N ×4 at 0.0000 0.3134 0.8253; neighbours 3 Si at 1.71–1.77 Å, 1 Ba at 3.16 Å
O ×2 at 0.5000 0.0000 0.8867; neighbours 2 Si at 1.61 Å
Volume 188.9 Å³ per formula unit, formation energy -2350 kJ/mol